Relaxed crystal structures (calculated, machine-learned potential, ±6 kJ/mol per atom)

In9Ga3Bi4S24
Space group Pm (No. 6), 40 atoms in the conventional cell
Cell: a = 12.265 Å, b = 3.802 Å, c = 19.971 Å, β = 96.53 °
In ×1 at 0.0919 0.0000 0.8717
In ×1 at 0.5978 0.0000 0.3713
In ×1 at 0.3966 0.5000 0.6301
In ×1 at 0.9056 0.5000 0.1287
In ×1 at 0.6162 0.0000 0.9749
In ×1 at 0.1200 0.0000 0.4719
In ×1 at 0.8881 0.5000 0.5231
In ×1 at 0.3813 0.5000 0.0249
In ×1 at 0.6792 0.0000 0.5884
Ga ×1 at 0.1762 0.0000 0.0826
Ga ×1 at 0.8209 0.5000 0.9171
Ga ×1 at 0.3276 0.5000 0.4172
Bi ×1 at 0.4052 0.0000 0.7964
Bi ×1 at 0.9102 0.0000 0.2947
Bi ×1 at 0.0840 0.5000 0.7051
Bi ×1 at 0.5903 0.5000 0.2044
S ×1 at 0.0134 0.0000 0.5756
S ×1 at 0.5070 0.0000 0.0776
S ×1 at 0.4900 0.5000 0.9219
S ×1 at 0.9947 0.5000 0.4192
S ×1 at 0.2455 0.0000 0.9785
S ×1 at 0.7536 0.0000 0.4760
S ×1 at 0.2529 0.5000 0.5195
S ×1 at 0.7517 0.5000 0.0211
S ×1 at 0.2775 0.0000 0.6808
S ×1 at 0.7844 0.0000 0.1785
S ×1 at 0.2119 0.5000 0.8206
S ×1 at 0.7170 0.5000 0.3195
S ×1 at 0.9705 0.0000 0.7577
S ×1 at 0.4759 0.0000 0.2568
S ×1 at 0.5199 0.5000 0.7439
S ×1 at 0.0258 0.5000 0.2432
S ×1 at 0.7360 0.0000 0.8693
S ×1 at 0.2440 0.0000 0.3685
S ×1 at 0.7843 0.5000 0.6372
S ×1 at 0.2613 0.5000 0.1302
S ×1 at 0.4822 0.0000 0.5710
S ×1 at 0.9919 0.0000 0.0699
S ×1 at 0.0053 0.5000 0.9301
S ×1 at 0.5122 0.5000 0.4311
Volume 925.2 Å³ per formula unit, formation energy -2554 kJ/mol

UH10C4PN2O8
Space group P-1 (No. 2), 52 atoms in the conventional cell
Cell: a = 6.870 Å, b = 7.354 Å, c = 12.080 Å, α = 74.96 °, β = 74.72 °, γ = 79.75 °
U ×2 at 0.8403 0.3833 0.3275
P ×2 at 0.7256 0.6048 0.5703
H ×2 at 0.4675 0.9879 0.6161
H ×2 at 0.7201 0.9704 0.6338
H ×2 at 0.5854 0.1951 0.5960
H ×2 at 0.3300 0.0275 0.8129
H ×2 at 0.3201 0.1431 0.9661
H ×2 at 0.7819 0.7656 0.4839
H ×2 at 0.1294 0.9299 0.1306
H ×2 at 0.5461 0.2024 0.9860
H ×2 at 0.8681 0.0945 0.7186
H ×2 at 0.7890 0.2928 0.7852
C ×2 at 0.5693 0.0501 0.6470
C ×2 at 0.4815 0.0983 0.9609
C ×2 at 0.4851 0.0550 0.7718
C ×2 at 0.7926 0.1400 0.7994
N ×2 at 0.9189 0.2812 0.0966
N ×2 at 0.5829 0.0935 0.8383
O ×2 at 0.2597 0.6935 0.8409
O ×2 at 0.4974 0.6371 0.6163
O ×2 at 0.0466 0.7849 0.9901
O ×2 at 0.7972 0.6324 0.2666
O ×2 at 0.8862 0.1329 0.3820
O ×2 at 0.7864 0.4361 0.5118
O ×2 at 0.0595 0.3247 0.1317
O ×2 at 0.8359 0.5855 0.6673
Volume 282.3 Å³ per formula unit, formation energy -2359 kJ/mol

Ba3GaS4Cl
Space group Pnma (No. 62), 36 atoms in the conventional cell
Cell: a = 12.208 Å, b = 9.531 Å, c = 8.379 Å
Ba ×4 at 0.5180 0.2500 0.4138
Ba ×8 at 0.3322 0.9804 0.0834
Ga ×4 at 0.3934 0.2500 0.8106
S ×8 at 0.5737 0.9530 0.3130
S ×4 at 0.7112 0.2500 0.6380
S ×4 at 0.4935 0.2500 0.0376
Cl ×4 at 0.2689 0.2500 0.3317
Volume 243.7 Å³ per formula unit, formation energy -1910 kJ/mol

Fe4Ti2O9
Space group P1 (No. 1), 30 atoms in the conventional cell
Cell: a = 5.434 Å, b = 7.426 Å, c = 8.755 Å, α = 113.17 °, β = 105.51 °, γ = 95.73 °
Ti ×1 at 0.7043 0.6448 0.0004
Ti ×1 at 0.3749 0.8158 0.3379
Ti ×1 at 0.0403 0.4785 0.6628
Ti ×1 at 0.7059 0.1450 0.9991
Fe ×1 at 0.2837 0.8584 0.9975
Fe ×1 at 0.9621 0.5234 0.3364
Fe ×1 at 0.3792 0.3108 0.3327
Fe ×1 at 0.6203 0.1855 0.6662
Fe ×1 at 0.0431 0.9802 0.6670
Fe ×1 at 0.9531 0.0214 0.3312
Fe ×1 at 0.6273 0.6867 0.6682
Fe ×1 at 0.2905 0.3574 0.0011
O ×1 at 0.7158 0.4601 0.0984
O ×1 at 0.0518 0.8012 0.1206
O ×1 at 0.2805 0.5322 0.2433
O ×1 at 0.3768 0.1171 0.4321
O ×1 at 0.4052 0.1476 0.1043
O ×1 at 0.7379 0.4751 0.4629
O ×1 at 0.5786 0.8352 0.1980
O ×1 at 0.9436 0.2011 0.5795
O ×1 at 0.0380 0.7840 0.7649
O ×1 at 0.9592 0.2144 0.2194
O ×1 at 0.0704 0.8163 0.4354
O ×1 at 0.4004 0.1460 0.7990
O ×1 at 0.2602 0.5086 0.5394
O ×1 at 0.6136 0.8654 0.9142
O ×1 at 0.6261 0.8801 0.5514
O ×1 at 0.7408 0.4843 0.7825
O ×1 at 0.9171 0.1722 0.8701
O ×1 at 0.2993 0.5512 0.8842
Volume 152.2 Å³ per formula unit, formation energy -3289 kJ/mol